# Relaxed crystal structure (calculated, ±0.05 eV/atom)

### HfMnP
Space group Pnma (No. 62), 12 atoms in the conventional cell
Cell: a = 6.366 Å, b = 3.583 Å, c = 7.472 Å
Hf ×4 at 0.5341 0.7500 0.1736; neighbours 5 P at 2.63–2.70 Å, 6 Mn at 2.89–3.07 Å, 6 Hf at 3.18–3.58 Å
Mn ×4 at 0.6360 0.7500 0.5593; neighbours 4 P at 2.37–2.46 Å, 4 Mn at 2.64–3.58 Å, 6 Hf at 2.89–3.07 Å
P ×4 at 0.7642 0.7500 0.8695; neighbours 4 Mn at 2.37–2.46 Å, 5 Hf at 2.63–2.70 Å
Volume 42.6 Å³ per formula unit, formation energy -1.087 eV/atom

# Relaxed crystal structures (±1.2 kcal/mol per atom)

YHfF7
Space group P2_1 (No. 4), 18 atoms in the conventional cell
Cell: a = 5.997 Å, b = 5.723 Å, c = 8.160 Å, β = 102.99 °
Y ×2 at 0.3464 0.8015 0.8128; neighbours 8 F at 2.16–2.36 Å
Hf ×2 at 0.1849 0.7934 0.2745; neighbours 6 F at 1.99–2.01 Å
F ×2 at 0.5414 0.5988 0.0192; neighbours 2 Y at 2.16–2.19 Å
F ×2 at 0.0608 0.0552 0.7337; neighbours 1 Hf at 2.00 Å, 1 Y at 2.23 Å
F ×2 at 0.0655 0.5315 0.7450; neighbours 1 Hf at 2.01 Å, 1 Y at 2.26 Å
F ×2 at 0.5670 0.5305 0.7087; neighbours 1 Hf at 2.00 Å, 1 Y at 2.32 Å
F ×2 at 0.2343 0.7998 0.5238; neighbours 1 Hf at 1.99 Å, 1 Y at 2.30 Å
F ×2 at 0.1367 0.7908 0.0248; neighbours 1 Hf at 1.99 Å, 1 Y at 2.36 Å
F ×2 at 0.6003 0.0222 0.7092; neighbours 1 Hf at 2.00 Å, 1 Y at 2.28 Å
Volume 136.5 Å³ per formula unit, formation energy -875 kcal/mol

---

Mo5Re24
Space group I-43m (No. 217), 58 atoms in the conventional cell
Cell: a = 9.556 Å
Re ×24 at 0.3586 0.0427 0.3586; neighbours 11 Re at 2.56–2.88 Å, 2 Mo at 2.71–3.22 Å
Re ×24 at 0.0911 0.2842 0.0911; neighbours 8 Re at 2.46–2.81 Å, 4 Mo at 2.90–3.12 Å
Mo ×2 at 0.5000 0.5000 0.5000; neighbours 4 Mo at 2.97 Å, 12 Re at 2.98 Å
Mo ×8 at 0.3207 0.3207 0.3207; neighbours 15 Re at 2.71–3.22 Å, 1 Mo at 2.97 Å
Volume 436.3 Å³ per formula unit, formation energy 1 kcal/mol
Same arrangement of atoms: Mg24Y5, Mg24Er5, Mg24Ho5, Hf5Re24